Crystal structures (computed, machine-learned potential, ±1.2 kcal/mol per atom)

### Be13Nd
Space group Fm-3c (No. 226), 112 atoms in the conventional cell
Cell: a = 10.270 Å
Nd ×8 at 0.7500 0.2500 0.2500; neighbours 24 Be at 3.02 Å
Be ×96 at 0.5000 0.6131 0.6759; neighbours 10 Be at 2.15–2.32 Å, 2 Nd at 3.02 Å
Be ×8 at 0.5000 0.0000 0.0000; neighbours 12 Be at 2.15 Å
Volume 135.4 Å³ per formula unit, formation energy −57 kcal/mol
Same arrangement of atoms: RbZn13, KZn13, Be13Ho, Be13Ce

### Sr2BeNdO5
Space group Pnma (No. 62), 36 atoms in the conventional cell
Cell: a = 9.442 Å, b = 7.253 Å, c = 6.550 Å
Sr ×8 at 0.1712 0.0248 0.5912; neighbours 9 O at 2.48–2.90 Å
Nd ×4 at 0.0183 0.2500 0.0840; neighbours 8 O at 2.10–3.19 Å
Be ×4 at 0.4024 0.2500 0.8232; neighbours 4 O at 1.61–1.75 Å
O ×4 at 0.3012 0.2500 0.3490; neighbours 2 Nd at 2.10–3.19 Å, 4 Sr at 2.59–2.63 Å
O ×8 at 0.4353 0.0620 0.6879; neighbours 1 Be at 1.66 Å, 2 Nd at 2.38–2.40 Å, 3 Sr at 2.59–2.90 Å
O ×4 at 0.4934 0.2500 0.0316; neighbours 1 Be at 1.61 Å, 4 Sr at 2.48–2.56 Å, 1 Nd at 2.53 Å
O ×4 at 0.2228 0.2500 0.8914; neighbours 1 Be at 1.75 Å, 1 Nd at 2.31 Å, 4 Sr at 2.59–2.60 Å
Volume 112.1 Å³ per formula unit, formation energy −644 kcal/mol

### SrBeNd2O5
Space group Pna2_1 (No. 33), 36 atoms in the conventional cell
Cell: a = 9.493 Å, b = 6.508 Å, c = 7.219 Å
Sr ×4 at 0.6747 0.5824 0.9808; neighbours 9 O at 2.52–2.82 Å
Nd ×4 at 0.5236 0.0960 0.7468; neighbours 8 O at 2.33–2.87 Å
Nd ×4 at 0.1718 0.9265 0.5277; neighbours 9 O at 2.42–2.78 Å
Be ×4 at 0.3986 0.6918 0.7491; neighbours 4 O at 1.61–1.68 Å
O ×4 at 0.9892 0.0218 0.7504; neighbours 1 Be at 1.63 Å, 3 Nd at 2.44–2.54 Å, 2 Sr at 2.52 Å
O ×4 at 0.0691 0.3139 0.0585; neighbours 1 Be at 1.62 Å, 4 Nd at 2.37–2.78 Å, 1 Sr at 2.82 Å
O ×4 at 0.5675 0.1956 0.4420; neighbours 1 Be at 1.61 Å, 3 Nd at 2.33–2.72 Å, 2 Sr at 2.57–2.73 Å
O ×4 at 0.2254 0.6358 0.7491; neighbours 1 Be at 1.68 Å, 3 Nd at 2.44–2.62 Å, 2 Sr at 2.53–2.58 Å
O ×4 at 0.2766 0.1636 0.7456; neighbours 4 Nd at 2.39–2.87 Å, 2 Sr at 2.53–2.57 Å
Volume 111.5 Å³ per formula unit, formation energy −723 kcal/mol